## Crystal structures (calculated, machine-learned potential, ±1.2 kcal/mol per atom)

MgLu4Rh
Space group F-43m (No. 216), 96 atoms in the conventional cell
Cell: a = 13.373 Å
Lu ×16; neighbours 3 Rh at 2.75 Å, 3 Mg at 3.41 Å, 9 Lu at 3.44–3.66 Å
Lu ×24; neighbours 2 Rh at 2.75 Å, 2 Mg at 3.45 Å, 10 Lu at 3.55–3.59 Å
Lu ×24; neighbours 2 Mg at 3.23 Å, 2 Rh at 3.43 Å, 10 Lu at 3.44–3.55 Å
Mg ×16; neighbours 3 Mg at 3.01 Å, 9 Lu at 3.23–3.45 Å
Rh ×16; neighbours 9 Lu at 2.75–3.43 Å
Volume 149.5 Å³ per formula unit, formation energy -53 kcal/mol

MgLu2Ru
Space group Fm-3m (No. 225), 16 atoms in the conventional cell
Cell: a = 6.913 Å
Lu ×8; neighbours 4 Ru at 2.99 Å, 4 Mg at 2.99 Å, 6 Lu at 3.46 Å
Mg ×4; neighbours 8 Lu at 2.99 Å, 6 Ru at 3.46 Å
Ru ×4; neighbours 8 Lu at 2.99 Å, 6 Mg at 3.46 Å
Volume 82.6 Å³ per formula unit, formation energy -20 kcal/mol

## Crystal structures (±3 kJ/mol per atom)

MgLu2S4
Space group Fd-3m (No. 227), 56 atoms in the conventional cell
Cell: a = 10.909 Å
Lu ×16; neighbours 6 S at 2.67 Å
Mg ×8; neighbours 4 S at 2.46 Å
S ×32; neighbours 1 Mg at 2.46 Å, 3 Lu at 2.67 Å
Volume 162.3 Å³ per formula unit, formation energy -1477 kJ/mol

MgLu2S4
Space group P-1 (No. 2), 28 atoms in the conventional cell
Cell: a = 7.225 Å, b = 8.496 Å, c = 11.419 Å, α = 100.14 °, β = 96.31 °, γ = 91.00 °
Lu ×2; neighbours 5 S at 2.51–2.86 Å
Lu ×2; neighbours 6 S at 2.71–2.76 Å
Lu ×2; neighbours 5 S at 2.50–2.94 Å
Lu ×2; neighbours 5 S at 2.50–2.84 Å
Mg ×2; neighbours 4 S at 2.35–2.46 Å
Mg ×2; neighbours 5 S at 2.63–2.78 Å
S ×2; neighbours 2 Lu at 2.53–2.75 Å, 2 Mg at 2.63–2.78 Å
S ×2; neighbours 2 Mg at 2.35–2.66 Å, 2 Lu at 2.73–2.76 Å
S ×2; neighbours 1 Mg at 2.44 Å, 3 Lu at 2.55–2.86 Å
S ×2; neighbours 3 Lu at 2.50 Å
S ×2; neighbours 1 Mg at 2.46 Å, 3 Lu at 2.57–2.84 Å
S ×2; neighbours 1 Mg at 2.44 Å, 3 Lu at 2.56–2.94 Å
S ×2; neighbours 3 Lu at 2.52–2.72 Å
S ×2; neighbours 2 Lu at 2.54–2.75 Å, 2 Mg at 2.67–2.72 Å
Volume 171.3 Å³ per formula unit, formation energy -1331 kJ/mol

Mg2Lu3TiS8
Space group R-3m (No. 166), 42 atoms in the conventional cell
Cell: a = 7.658 Å, c = 18.459 Å
Lu ×9; neighbours 6 S at 2.64–2.67 Å
Mg ×6; neighbours 4 S at 2.41–2.46 Å
Ti ×3; neighbours 6 S at 2.54 Å
S ×18; neighbours 1 Mg at 2.46 Å, 1 Ti at 2.54 Å, 2 Lu at 2.67 Å
S ×6; neighbours 1 Mg at 2.41 Å, 3 Lu at 2.64 Å
Volume 312.5 Å³ per formula unit, formation energy -2718 kJ/mol

Mg2Lu3VS8
Space group R-3m (No. 166), 42 atoms in the conventional cell
Cell: a = 7.632 Å, c = 18.422 Å
Lu ×9; neighbours 6 S at 2.63–2.66 Å
Mg ×6; neighbours 4 S at 2.40–2.47 Å
V ×3; neighbours 6 S at 2.51 Å
S ×18; neighbours 1 Mg at 2.47 Å, 1 V at 2.51 Å, 2 Lu at 2.66 Å
S ×6; neighbours 1 Mg at 2.40 Å, 3 Lu at 2.63 Å
Volume 309.8 Å³ per formula unit, formation energy -2591 kJ/mol